Relaxed crystal structures (computed, machine-learned potential, ±0.03 eV per atom)

YSe2
Space group Immm (No. 71), 12 atoms in the conventional cell
Cell: a = 4.037 Å, b = 5.619 Å, c = 13.205 Å
Y ×4 at 0.5000 0.0000 0.8497; neighbours 8 Se at 2.78–3.07 Å
Se ×4 at 0.0000 0.0000 0.7051; neighbours 4 Y at 2.78–2.90 Å
Se ×4 at 0.0000 0.7875 0.0000; neighbours 1 Se at 2.39 Å, 4 Y at 3.07 Å
Volume 74.9 Å³ per formula unit, formation energy -5.47 eV per formula unit

Y2Se3
Space group Fddd (No. 70), 80 atoms in the conventional cell, origin choice 2
Cell: a = 8.147 Å, b = 11.410 Å, c = 24.268 Å
Y ×16 at 0.6250 0.6250 0.7090; neighbours 6 Se at 2.83–2.85 Å
Y ×16 at 0.1250 0.1250 0.3720; neighbours 6 Se at 2.83–2.85 Å
Se ×16 at 0.3687 0.1250 0.6250; neighbours 4 Y at 2.85 Å
Se ×32 at 0.3824 0.1269 0.2937; neighbours 4 Y at 2.83–2.85 Å
Volume 141.0 Å³ per formula unit, formation energy -10.98 eV per formula unit

ZnY2Se4
Space group Fd-3m (No. 227), 56 atoms in the conventional cell, origin choice 2
Cell: a = 11.390 Å
Y ×16 at 0.0000 0.7500 0.2500; neighbours 6 Se at 2.83 Å
Zn ×8 at 0.6250 0.6250 0.1250; neighbours 4 Se at 2.49 Å
Se ×32 at 0.7513 0.9987 0.4987; neighbours 1 Zn at 2.49 Å, 3 Y at 2.83 Å
Volume 184.7 Å³ per formula unit, formation energy -12.54 eV per formula unit
Same arrangement of atoms: CdSc2S4, V2SiO4, CuCr2S4, CdHo2Se4

Yb2Se3
Space group Fddd (No. 70), 80 atoms in the conventional cell, origin choice 2
Cell: a = 8.021 Å, b = 11.251 Å, c = 23.930 Å
Yb ×16 at 0.6250 0.6250 0.7089; neighbours 6 Se at 2.79–2.81 Å
Yb ×16 at 0.6250 0.1250 0.8724; neighbours 6 Se at 2.79–2.81 Å
Se ×16 at 0.8691 0.6250 0.6250; neighbours 4 Yb at 2.80 Å
Se ×32 at 0.8816 0.1271 0.7935; neighbours 4 Yb at 2.79–2.81 Å
Volume 135.0 Å³ per formula unit, formation energy -9.32 eV per formula unit